Relaxed crystal structures (calculated, ±0.03 eV/atom)

### Na6MgHf7P12O48
Space group P1 (No. 1), 222 atoms in the conventional cell
Cell: a = 8.806 Å, b = 15.248 Å, c = 22.491 Å, α = 89.86 °, β = 89.97 °, γ = 89.95 °
Na: neighbours 5 to 7 O at 2.24–2.88 Å
Hf: neighbours 6 O at 2.00–2.12 Å
Mg: neighbours 6 O at 1.96–2.24 Å
P: neighbours 4 O at 1.49–1.56 Å
O: neighbours 1 P at 1.49–1.56 Å, 0 to 1 Hf at 2.00–2.12 Å, 0 to 3 Na at 2.24–2.88 Å, 0 to 1 Mg at 1.96–2.24 Å
Volume 1006.7 Å³ per formula unit, formation energy -3.023 eV/atom

### Na2MgHf3P4S2O24
Space group P1 (No. 1), 108 atoms in the conventional cell
Cell: a = 8.730 Å, b = 8.733 Å, c = 22.383 Å, α = 89.90 °, β = 89.93 °, γ = 60.08 °
Na: neighbours 6 O at 2.32–2.76 Å
Hf: neighbours 6 O at 1.96–2.20 Å
Mg: neighbours 6 O at 1.96–2.24 Å
P: neighbours 4 O at 1.48–1.56 Å
S: neighbours 4 O at 1.43–1.51 Å
O: neighbours 0 to 1 S at 1.43–1.51 Å, 0 to 1 Hf at 1.96–2.20 Å, 0 to 1 P at 1.48–1.56 Å, 0 to 1 Mg at 1.96–2.24 Å, 0 to 1 Na at 2.32–2.76 Å
Volume 493.0 Å³ per formula unit, formation energy -2.767 eV/atom

### NaMg2Hf2PS5O24
Space group P1 (No. 1), 105 atoms in the conventional cell
Cell: a = 8.653 Å, b = 8.659 Å, c = 22.138 Å, α = 89.84 °, β = 89.93 °, γ = 60.21 °
Na: neighbours 6 O at 2.33–2.72 Å
Hf: neighbours 6 O at 1.96–2.13 Å
Mg: neighbours 6 O at 1.91–2.15 Å
P: neighbours 4 O at 1.48–1.59 Å
S: neighbours 4 O at 1.43–1.51 Å
O: neighbours 0 to 1 P at 1.48–1.59 Å, 0 to 1 Hf at 1.96–2.13 Å, 0 to 1 S at 1.43–1.51 Å, 0 to 1 Mg at 1.91–2.15 Å, 0 to 1 Na at 2.33–2.72 Å
Volume 479.9 Å³ per formula unit, formation energy -2.349 eV/atom